Crystal structures (calculated, ±0.05 eV/atom)

NiCr2H20N2O14
Space group P2_1/c (No. 14), 78 atoms in the conventional cell
Cell: a = 6.295 Å, b = 12.442 Å, c = 9.275 Å, β = 105.67 °
Cr ×4; neighbours 4 O at 1.63–1.66 Å
Ni ×2; neighbours 6 O at 2.03–2.07 Å
H ×4; neighbours 1 N at 1.03 Å
H ×4; neighbours 1 N at 1.02 Å
H ×4; neighbours 1 N at 1.03 Å
H ×4; neighbours 1 N at 1.03 Å
H ×4; neighbours 1 O at 0.98 Å
H ×4; neighbours 1 O at 0.98 Å
H ×4; neighbours 1 O at 0.98 Å
H ×4; neighbours 1 O at 0.98 Å
H ×4; neighbours 1 O at 0.98 Å
H ×4; neighbours 1 O at 0.98 Å
N ×4; neighbours 4 H at 1.02 Å
O ×4; neighbours 1 Cr at 1.66 Å
O ×4; neighbours 1 Cr at 1.63 Å
O ×4; neighbours 1 Cr at 1.66 Å
O ×4; neighbours 1 Cr at 1.66 Å
O ×4; neighbours 2 H at 0.98 Å, 1 Ni at 2.07 Å
O ×4; neighbours 2 H at 0.98 Å, 1 Ni at 2.06 Å
O ×4; neighbours 2 H at 0.98 Å, 1 Ni at 2.03 Å
Volume 349.7 Å³ per formula unit, formation energy -1.101 eV/atom

NiCr2H20N2O14
Space group P2_1/c (No. 14), 78 atoms in the conventional cell
Cell: a = 6.330 Å, b = 12.789 Å, c = 10.792 Å, β = 99.73 °
Cr ×4; neighbours 5 O at 1.58–2.52 Å, 1 N at 1.87 Å
Ni ×2; neighbours 6 H at 1.50–1.55 Å
H ×4; neighbours 1 O at 0.98 Å
H ×4; neighbours 1 O at 0.97 Å
H ×4
H ×4
H ×4; neighbours 1 Ni at 1.54 Å
H ×4; neighbours 1 O at 0.97 Å
H ×4; neighbours 1 Ni at 1.50 Å
H ×4; neighbours 1 O at 0.97 Å
H ×4; neighbours 1 O at 0.99 Å
H ×4; neighbours 1 Ni at 1.55 Å
N ×4; neighbours 1 O at 1.25 Å, 1 Cr at 1.87 Å
O ×4; neighbours 1 Cr at 1.58 Å
O ×4; neighbours 1 N at 1.25 Å, 1 Cr at 1.95 Å
O ×4; neighbours 1 H at 0.99 Å, 1 Cr at 1.73 Å
O ×4; neighbours 1 H at 0.98 Å, 1 O at 1.44 Å, 1 Cr at 2.52 Å
O ×4; neighbours 1 H at 0.97 Å, 1 O at 1.45 Å
O ×4; neighbours 2 H at 0.97 Å
O ×4; neighbours 1 O at 1.44 Å, 1 Cr at 1.82 Å
Volume 430.6 Å³ per formula unit, formation energy -0.450 eV/atom

Cr2H8N2O7
Space group C2/c (No. 15), 76 atoms in the conventional cell
Cell: a = 13.291 Å, b = 7.491 Å, c = 7.590 Å, β = 92.12 °
Cr ×8; neighbours 4 O at 1.60–1.78 Å
H ×8; neighbours 1 N at 1.02 Å
H ×8; neighbours 1 N at 1.03 Å
H ×8; neighbours 1 N at 1.02 Å
H ×8; neighbours 1 N at 1.03 Å
N ×8; neighbours 4 H at 1.02 Å
O ×4; neighbours 2 Cr at 1.78 Å
O ×8; neighbours 1 Cr at 1.61 Å
O ×8; neighbours 1 Cr at 1.64 Å
O ×8; neighbours 1 Cr at 1.60 Å
Volume 188.8 Å³ per formula unit, formation energy -1.050 eV/atom

Cr3H4NO8
Space group P2_1/c (No. 14), 64 atoms in the conventional cell
Cell: a = 5.400 Å, b = 8.645 Å, c = 14.337 Å, β = 90.21 °
Cr ×4; neighbours 6 O at 1.93–1.97 Å
Cr ×4; neighbours 4 O at 1.59–1.70 Å
Cr ×4; neighbours 4 O at 1.61–1.68 Å
H ×4; neighbours 1 N at 1.03 Å
H ×4; neighbours 1 N at 1.02 Å
H ×4; neighbours 1 N at 1.03 Å
H ×4; neighbours 1 N at 1.03 Å
N ×4; neighbours 4 H at 1.02 Å
O ×4; neighbours 2 Cr at 1.70–1.97 Å
O ×4; neighbours 2 Cr at 1.64–1.94 Å
O ×4; neighbours 2 Cr at 1.66–1.94 Å
O ×4; neighbours 2 Cr at 1.66–1.96 Å
O ×4; neighbours 1 Cr at 1.59 Å
O ×4; neighbours 2 Cr at 1.68–1.93 Å
O ×4; neighbours 2 Cr at 1.66–1.95 Å
O ×4; neighbours 1 Cr at 1.61 Å
Volume 167.3 Å³ per formula unit, formation energy -1.400 eV/atom

CrH12N3O8
Space group P2_1 (No. 4), 48 atoms in the conventional cell
Cell: a = 6.968 Å, b = 7.884 Å, c = 6.984 Å, β = 92.95 °
Cr ×2; neighbours 8 O at 1.87–1.95 Å
H ×2; neighbours 1 N at 1.03 Å
H ×2; neighbours 1 N at 1.02 Å
H ×2; neighbours 1 N at 1.03 Å
H ×2; neighbours 1 N at 1.03 Å
H ×2; neighbours 1 N at 1.03 Å
H ×2; neighbours 1 N at 1.03 Å
H ×2; neighbours 1 N at 1.03 Å
H ×2; neighbours 1 N at 1.03 Å
H ×2; neighbours 1 N at 1.02 Å
H ×2; neighbours 1 N at 1.03 Å
H ×2; neighbours 1 N at 1.04 Å
H ×2; neighbours 1 N at 1.02 Å
N ×2; neighbours 4 H at 1.03 Å
N ×2; neighbours 4 H at 1.02 Å
N ×2; neighbours 4 H at 1.02 Å
O ×2; neighbours 1 O at 1.45 Å, 1 Cr at 1.95 Å
O ×2; neighbours 1 O at 1.44 Å, 1 Cr at 1.94 Å
O ×2; neighbours 1 O at 1.44 Å, 1 Cr at 1.94 Å
O ×2; neighbours 1 O at 1.43 Å, 1 Cr at 1.91 Å
O ×2; neighbours 1 O at 1.44 Å, 1 Cr at 1.88 Å
O ×2; neighbours 1 O at 1.44 Å, 1 Cr at 1.88 Å
O ×2; neighbours 1 O at 1.43 Å, 1 Cr at 1.87 Å
O ×2; neighbours 1 O at 1.45 Å, 1 Cr at 1.89 Å
Volume 191.6 Å³ per formula unit, formation energy -0.568 eV/atom

CrH8N2O4
Space group C2/m (No. 12), 60 atoms in the conventional cell
Cell: a = 12.089 Å, b = 6.233 Å, c = 7.573 Å, β = 114.97 °
Cr ×4; neighbours 4 O at 1.65–1.66 Å
H ×4; neighbours 1 N at 1.03 Å
H ×4; neighbours 1 N at 1.04 Å
H ×8; neighbours 1 N at 1.02 Å
H ×4; neighbours 1 N at 1.03 Å
H ×4; neighbours 1 N at 1.03 Å
H ×8; neighbours 1 N at 1.03 Å
N ×4; neighbours 4 H at 1.02 Å
N ×4; neighbours 4 H at 1.03 Å
O ×4; neighbours 1 Cr at 1.66 Å
O ×4; neighbours 1 Cr at 1.65 Å
O ×8; neighbours 1 Cr at 1.65 Å
Volume 129.3 Å³ per formula unit, formation energy -0.889 eV/atom

CrH17P3N3O13
Space group P2_1/c (No. 14), 148 atoms in the conventional cell
Cell: a = 9.474 Å, b = 10.741 Å, c = 15.501 Å, β = 124.47 °
Cr ×2; neighbours 6 O at 1.94–1.96 Å
Cr ×2; neighbours 6 O at 1.96–1.99 Å
P ×4; neighbours 2 O at 1.49–1.51 Å, 2 N at 1.66 Å
P ×4; neighbours 2 O at 1.49–1.51 Å, 2 N at 1.66–1.68 Å
P ×4; neighbours 2 O at 1.50 Å, 2 N at 1.66 Å
H ×4; neighbours 1 O at 1.00 Å
H ×4; neighbours 1 O at 1.00 Å
H ×4; neighbours 1 O at 0.99 Å
H ×4; neighbours 1 N at 1.02 Å
H ×4; neighbours 1 O at 0.99 Å
H ×4; neighbours 1 O at 0.99 Å
H ×4; neighbours 1 O at 0.97 Å
H ×4; neighbours 1 O at 0.96 Å
H ×4; neighbours 1 O at 0.99 Å
H ×4; neighbours 1 O at 1.00 Å
H ×4; neighbours 1 O at 0.99 Å
H ×4; neighbours 1 O at 0.99 Å
H ×4; neighbours 1 N at 1.02 Å
H ×4; neighbours 1 O at 0.99 Å
H ×4; neighbours 1 O at 0.99 Å
H ×4; neighbours 1 O at 1.00 Å
H ×4; neighbours 1 N at 1.02 Å
N ×4; neighbours 1 H at 1.02 Å, 2 P at 1.66 Å
N ×4; neighbours 1 H at 1.02 Å, 2 P at 1.66–1.68 Å
N ×4; neighbours 1 H at 1.02 Å, 2 P at 1.66 Å
O ×4; neighbours 1 P at 1.49 Å
O ×4; neighbours 2 H at 0.99 Å, 1 Cr at 1.96 Å
O ×4; neighbours 2 H at 0.99 Å, 1 Cr at 1.99 Å
O ×4; neighbours 1 P at 1.51 Å
O ×4; neighbours 1 P at 1.51 Å
O ×4; neighbours 2 H at 0.99 Å, 1 Cr at 1.96 Å
O ×4; neighbours 2 H at 0.99 Å, 1 Cr at 1.97 Å
O ×4; neighbours 2 H at 0.99 Å, 1 Cr at 1.94 Å
O ×4; neighbours 2 H at 0.96 Å
O ×4; neighbours 1 P at 1.50 Å
O ×4; neighbours 2 H at 0.99 Å, 1 Cr at 1.96 Å
O ×4; neighbours 1 P at 1.49 Å
O ×4; neighbours 1 P at 1.51 Å
Volume 325.1 Å³ per formula unit, formation energy -1.304 eV/atom

CrH15P2N2O11
Space group P-1 (No. 2), 62 atoms in the conventional cell
Cell: a = 7.532 Å, b = 8.646 Å, c = 9.018 Å, α = 85.84 °, β = 76.66 °, γ = 80.75 °
Cr ×2; neighbours 4 O at 1.93–1.99 Å, 2 N at 2.06–2.09 Å
P ×2; neighbours 4 O at 1.49–1.58 Å
P ×2; neighbours 4 O at 1.50–1.63 Å
H ×2; neighbours 1 O at 1.03 Å
H ×2; neighbours 1 O at 0.99 Å
H ×2; neighbours 1 O at 1.00 Å
H ×2; neighbours 1 O at 0.99 Å
H ×2; neighbours 1 O at 0.99 Å
H ×2; neighbours 1 N at 1.02 Å
H ×2; neighbours 1 N at 1.02 Å
H ×2; neighbours 1 N at 1.02 Å
H ×2; neighbours 1 N at 1.02 Å
H ×2; neighbours 1 N at 1.02 Å
H ×2; neighbours 1 N at 1.02 Å
H ×2; neighbours 1 O at 0.98 Å
H ×2; neighbours 1 O at 0.97 Å
H ×2; neighbours 1 O at 0.98 Å
H ×2; neighbours 1 O at 0.99 Å
N ×2; neighbours 3 H at 1.02 Å, 1 Cr at 2.09 Å
N ×2; neighbours 3 H at 1.02 Å, 1 Cr at 2.06 Å
O ×2; neighbours 1 P at 1.51 Å, 1 Cr at 1.95 Å
O ×2; neighbours 1 P at 1.52 Å, 1 Cr at 1.93 Å
O ×2; neighbours 1 H at 1.03 Å, 1 P at 1.56 Å
O ×2; neighbours 1 P at 1.51 Å
O ×2; neighbours 1 P at 1.49 Å
O ×2; neighbours 1 P at 1.50 Å
O ×2; neighbours 2 P at 1.58–1.63 Å
O ×2; neighbours 2 H at 0.99 Å, 1 Cr at 1.99 Å
O ×2; neighbours 2 H at 0.99 Å, 1 Cr at 1.98 Å
O ×2; neighbours 2 H at 0.98 Å
O ×2; neighbours 2 H at 0.97–0.99 Å
Volume 281.8 Å³ per formula unit, formation energy -1.359 eV/atom